## Polymorphs of CaCO3 (computed, ±0.8 kcal/mol)

a) P321, 61.1 Å³ per formula unit, energy above the lowest 1.0 kcal/mol; a = 4.965 Å, c = 8.585 Å
   Ca: 6 O at 2.35 Å
   C: 3 O at 1.28 Å
   O: 1 C at 1.28 Å, 2 Ca at 2.35 Å
b) C222_1, 49.6 Å³ per formula unit, energy above the lowest 33.9 kcal/mol; a = 6.174 Å, b = 8.677 Å, c = 3.706 Å
   Ca: 10 O at 2.28–3.03 Å
   C: 4 O at 1.34–1.46 Å
   O: 1 to 2 C at 1.34–1.46 Å, 2 to 4 Ca at 2.28–3.03 Å
c) Cc, 65.1 Å³ per formula unit, energy above the lowest 146.4 kcal/mol; a = 6.353 Å, b = 5.857 Å, c = 7.429 Å, β = 109.6 °
   Ca: 7 O at 2.26–2.77 Å
   C: 1 O at 1.14 Å
   O: 0 to 1 O at 1.50 Å, 2 to 3 Ca at 2.26–2.77 Å, 0 to 1 C at 1.14 Å
d) R-3c, 60.8 Å³ per formula unit, energy above the lowest 0.0 kcal/mol; a = 4.990 Å, c = 16.902 Å
   Ca: 6 O at 2.35 Å
   C: 3 O at 1.28 Å
   O: 1 C at 1.28 Å, 2 Ca at 2.35 Å
e) P-1, 56.6 Å³ per formula unit, energy above the lowest 0.7 kcal/mol; a = 6.302 Å, b = 7.603 Å, c = 12.552 Å, α = 93.9 °, β = 98.8 °, γ = 106.4 °
   Ca: 7 to 9 O at 2.28–2.92 Å
   C: 3 O at 1.26–1.30 Å
   O: 1 C at 1.26–1.30 Å, 2 to 3 Ca at 2.28–2.92 Å
f) Pnma, 55.5 Å³ per formula unit, energy above the lowest 0.1 kcal/mol; a = 5.672 Å, b = 4.937 Å, c = 7.923 Å
   Ca: 9 O at 2.40–2.63 Å
   C: 3 O at 1.28 Å
   O: 1 C at 1.28 Å, 3 Ca at 2.40–2.63 Å


## Crystal structures (±1.2 kcal/mol per atom)

Ca7CN6
Space group Pbcn (No. 60), 56 atoms in the conventional cell
Cell: a = 10.490 Å, b = 6.136 Å, c = 12.498 Å
Ca ×8; neighbours 6 N at 2.39–3.21 Å
Ca ×8; neighbours 5 N at 2.35–3.11 Å
Ca ×8; neighbours 6 N at 2.38–3.17 Å
Ca ×4; neighbours 4 N at 2.40–2.61 Å
C ×4; neighbours 4 N at 1.54–1.57 Å
N ×8; neighbours 1 C at 1.57 Å, 5 Ca at 2.38–2.56 Å
N ×8; neighbours 7 Ca at 2.35–3.21 Å
N ×8; neighbours 1 C at 1.54 Å, 7 Ca at 2.36–3.17 Å
Volume 201.1 Å³ per formula unit, formation energy -216 kcal/mol

---

Ca5C2N6
Space group C2/c (No. 15), 52 atoms in the conventional cell
Cell: a = 9.159 Å, b = 5.825 Å, c = 12.191 Å, β = 99.28 °
Ca ×4; neighbours 6 N at 2.30–2.98 Å
Ca ×8; neighbours 8 N at 2.45–3.15 Å
Ca ×8; neighbours 5 N at 2.31–2.42 Å
C ×8; neighbours 4 N at 1.46–1.59 Å
N ×8; neighbours 1 C at 1.50 Å, 5 Ca at 2.30–2.59 Å
N ×8; neighbours 2 C at 1.54–1.59 Å, 6 Ca at 2.37–3.15 Å
N ×8; neighbours 1 C at 1.46 Å, 5 Ca at 2.31–2.52 Å
Volume 160.5 Å³ per formula unit, formation energy -162 kcal/mol

---

CaC8N6
Space group Pmna (No. 53), 30 atoms in the conventional cell
Cell: a = 8.097 Å, b = 5.584 Å, c = 10.906 Å
Ca ×2; neighbours 6 N at 2.43 Å
C ×4; neighbours 3 C at 1.40 Å
C ×8; neighbours 1 N at 1.16 Å, 1 C at 1.40 Å
C ×4; neighbours 1 N at 1.16 Å, 1 C at 1.40 Å
N ×8; neighbours 1 C at 1.16 Å, 1 Ca at 2.43 Å
N ×4; neighbours 1 C at 1.16 Å, 1 Ca at 2.44 Å
Volume 246.5 Å³ per formula unit, formation energy 45 kcal/mol

---

CaCN2
Space group R-3m (No. 166), 12 atoms in the conventional cell
Cell: a = 3.679 Å, c = 14.748 Å
Ca ×3; neighbours 6 N at 2.45 Å
C ×3; neighbours 2 N at 1.23 Å
N ×6; neighbours 1 C at 1.23 Å, 3 Ca at 2.45 Å
Volume 57.6 Å³ per formula unit, formation energy -85 kcal/mol

---

CaRe2C5N10O13
Space group P-1 (No. 2), 62 atoms in the conventional cell
Cell: a = 8.042 Å, b = 8.887 Å, c = 14.041 Å, α = 103.24 °, β = 105.57 °, γ = 96.48 °
Ca ×2; neighbours 7 O at 2.30–2.48 Å, 1 N at 2.75 Å
Re ×2; neighbours 4 O at 1.72–1.75 Å
Re ×2; neighbours 4 O at 1.72–1.75 Å
C ×2; neighbours 1 O at 1.19 Å, 2 N at 1.37 Å
C ×2; neighbours 1 O at 1.19 Å, 2 N at 1.37 Å
C ×2; neighbours 1 O at 1.20 Å, 2 N at 1.36 Å
C ×2; neighbours 1 O at 1.19 Å, 2 N at 1.37 Å
C ×2; neighbours 1 O at 1.20 Å, 2 N at 1.36 Å
N ×2; neighbours 1 N at 1.32 Å, 1 C at 1.37 Å
N ×2; neighbours 1 N at 1.32 Å, 1 C at 1.37 Å
N ×2; neighbours 1 N at 1.31 Å, 1 C at 1.37 Å
N ×2; neighbours 1 N at 1.31 Å, 1 C at 1.37 Å, 1 Ca at 2.75 Å
N ×2; neighbours 1 N at 1.32 Å, 1 C at 1.36 Å
N ×2; neighbours 1 N at 1.32 Å, 1 C at 1.36 Å
N ×2; neighbours 1 N at 1.31 Å, 1 C at 1.37 Å
N ×2; neighbours 1 N at 1.31 Å, 1 C at 1.37 Å
N ×2; neighbours 1 N at 1.32 Å, 1 C at 1.36 Å
N ×2; neighbours 1 N at 1.32 Å, 1 C at 1.37 Å
O ×2; neighbours 1 Re at 1.75 Å, 1 Ca at 2.40 Å
O ×2; neighbours 1 Re at 1.73 Å
O ×2; neighbours 1 Re at 1.73 Å
O ×2; neighbours 1 Re at 1.72 Å
O ×2; neighbours 1 Re at 1.72 Å
O ×2; neighbours 1 Re at 1.73 Å
O ×2; neighbours 1 Re at 1.75 Å, 1 Ca at 2.30 Å
O ×2; neighbours 1 Re at 1.72 Å
O ×2; neighbours 1 C at 1.19 Å, 1 Ca at 2.43 Å
O ×2; neighbours 1 C at 1.19 Å, 1 Ca at 2.48 Å
O ×2; neighbours 1 C at 1.20 Å, 1 Ca at 2.42 Å
O ×2; neighbours 1 C at 1.19 Å, 1 Ca at 2.44 Å
O ×2; neighbours 1 C at 1.20 Å, 1 Ca at 2.45 Å
Volume 462.3 Å³ per formula unit, formation energy -231 kcal/mol

---

CaC2N2S2
Space group C2/c (No. 15), 28 atoms in the conventional cell
Cell: a = 9.521 Å, b = 6.385 Å, c = 7.764 Å, β = 91.21 °
Ca ×4; neighbours 4 N at 2.52–2.54 Å, 4 S at 2.99–3.05 Å
C ×8; neighbours 1 N at 1.18 Å, 1 S at 1.63 Å
S ×8; neighbours 1 C at 1.63 Å, 2 Ca at 2.99–3.05 Å
N ×8; neighbours 1 C at 1.18 Å, 2 Ca at 2.52–2.54 Å
Volume 118.0 Å³ per formula unit, formation energy -80 kcal/mol

---

Sr3CaCN4
Space group Pnma (No. 62), 36 atoms in the conventional cell
Cell: a = 12.057 Å, b = 3.762 Å, c = 14.117 Å
Sr ×4; neighbours 6 N at 2.54–3.23 Å
Sr ×4; neighbours 5 N at 2.52–2.92 Å
Sr ×4; neighbours 6 N at 2.68–2.79 Å
Ca ×4; neighbours 4 N at 2.38–2.52 Å
C ×4; neighbours 2 N at 1.23 Å
N ×4; neighbours 1 C at 1.23 Å, 1 Ca at 2.52 Å, 3 Sr at 2.76–2.80 Å
N ×4; neighbours 1 C at 1.24 Å, 5 Sr at 2.77–3.23 Å
N ×4; neighbours 2 Ca at 2.38 Å, 4 Sr at 2.52–2.77 Å
N ×4; neighbours 1 Ca at 2.42 Å, 5 Sr at 2.54–2.79 Å
Volume 160.1 Å³ per formula unit, formation energy -170 kcal/mol

---

Na2Ca2C3O9
Space group Amm2 (No. 38), 32 atoms in the conventional cell
Cell: a = 4.927 Å, b = 10.975 Å, c = 7.060 Å
Na ×2; neighbours 8 O at 2.41–2.60 Å
Na ×2; neighbours 7 O at 2.28–3.02 Å
Ca ×4; neighbours 9 O at 2.38–2.56 Å
C ×4; neighbours 3 O at 1.27 Å
C ×2; neighbours 3 O at 1.28–1.31 Å
O ×4; neighbours 1 C at 1.28 Å, 2 Ca at 2.38–2.56 Å, 1 Na at 2.40 Å
O ×4; neighbours 1 C at 1.27 Å, 1 Na at 2.41 Å, 2 Ca at 2.53 Å
O ×2; neighbours 1 C at 1.31 Å, 2 Ca at 2.39 Å, 3 Na at 2.60–3.02 Å
O ×8; neighbours 1 C at 1.29 Å, 2 Na at 2.28–2.50 Å, 2 Ca at 2.49 Å
Volume 190.9 Å³ per formula unit, formation energy -860 kcal/mol


## Polymorphs of Ca3MgC4O12 (±7 meV/atom)

1) R-3, 226.1 Å³ per formula unit, energy above the lowest 0 meV/atom; a = 4.882 Å, c = 32.861 Å
   Ca: 6 O at 2.33–2.39 Å
   Mg: 6 O at 2.08 Å
   C: 3 O at 1.28 Å
   O: 1 C at 1.28 Å, 1 to 2 Ca at 2.33–2.39 Å, 0 to 1 Mg at 2.08 Å

2) P-1, 226.9 Å³ per formula unit, energy above the lowest 10 meV/atom; a = 4.878 Å, b = 6.147 Å, c = 7.910 Å, α = 106.9 °, β = 90.1 °, γ = 90.0 °
   Ca: 6 O at 2.29–2.46 Å
   Mg: 6 O at 2.11–2.13 Å
   C: 3 O at 1.28 Å
   O: 1 C at 1.28 Å, 0 to 1 Mg at 2.11–2.13 Å, 1 to 2 Ca at 2.29–2.46 Å

3) R32, 238.1 Å³ per formula unit, energy above the lowest 92 meV/atom; a = 9.869 Å, c = 8.467 Å
   Ca: 6 O at 2.30–2.34 Å
   Mg: 6 O at 2.31 Å
   C: 3 O at 1.26–1.29 Å
   O: 1 C at 1.26–1.29 Å, 0 to 1 Mg at 2.31 Å, 1 to 2 Ca at 2.30–2.34 Å

4) P-1, 224.8 Å³ per formula unit, energy above the lowest 5 meV/atom; a = 4.856 Å, b = 6.132 Å, c = 8.480 Å, α = 75.7 °, β = 89.1 °, γ = 67.3 °
   Ca: 6 to 8 O at 2.31–3.10 Å
   Mg: 6 O at 2.08–2.11 Å
   C: 3 O at 1.28 Å
   O: 1 C at 1.28 Å, 1 to 3 Ca at 2.31–3.10 Å, 0 to 1 Mg at 2.08–2.11 Å


## Polymorphs of CaMg14C (±2 kcal/mol)

A) P1, 355.6 Å³ per formula unit, relative energy 0.0 kcal/mol; a = 5.985 Å, b = 6.001 Å, c = 11.344 Å, α = 82.5 °, β = 75.8 °, γ = 64.3 °
   Ca: 1 C at 2.47 Å, 16 Mg at 3.18–3.91 Å
   Mg: 7 to 12 Mg at 2.77–3.41 Å, 0 to 3 Ca at 3.18–3.91 Å, 0 to 1 C at 2.19–2.45 Å
   C: 6 Mg at 2.19–2.45 Å, 1 Ca at 2.47 Å
B) P1, 365.7 Å³ per formula unit, relative energy 3.7 kcal/mol; a = 6.104 Å, b = 6.270 Å, c = 10.152 Å, α = 73.9 °, β = 88.9 °, γ = 78.6 °
   Ca: 11 Mg at 3.30–3.91 Å
   Mg: 0 to 1 C at 2.17–2.20 Å, 8 to 11 Mg at 2.93–3.43 Å, 0 to 2 Ca at 3.30–3.91 Å
   C: 6 Mg at 2.17–2.20 Å


## Crystal structure (±0.05 eV/atom)

### CaH12CO9
Space group C2/c (No. 15), 92 atoms in the conventional cell
Cell: a = 8.687 Å, b = 8.252 Å, c = 10.893 Å, β = 109.84 °
Ca ×4 at 0.5000 0.3558 0.7500; neighbours 8 O at 2.39–2.53 Å
H ×8 at 0.4236 0.3114 0.9986; neighbours 1 O at 0.98 Å
H ×8 at 0.3426 0.1668 0.9055; neighbours 1 O at 0.97 Å
H ×8 at 0.6301 0.9002 0.6513; neighbours 1 O at 0.98 Å
H ×8 at 0.6881 0.9081 0.5292; neighbours 1 O at 0.98 Å
H ×8 at 0.2197 0.1191 0.6440; neighbours 1 O at 0.98 Å
H ×8 at 0.3737 0.0117 0.6668; neighbours 1 O at 0.98 Å
C ×4 at 0.5000 0.6979 0.7500; neighbours 3 O at 1.28 Å
O ×4 at 0.5000 0.8531 0.7500; neighbours 1 C at 1.28 Å
O ×8 at 0.4734 0.6180 0.8423; neighbours 1 C at 1.29 Å, 1 Ca at 2.43 Å
O ×8 at 0.3773 0.2791 0.9068; neighbours 2 H at 0.97 Å, 1 Ca at 2.39 Å
O ×8 at 0.7125 0.9464 0.6188; neighbours 2 H at 0.98 Å, 1 Ca at 2.53 Å
O ×8 at 0.3297 0.1193 0.6377; neighbours 2 H at 0.98 Å, 1 Ca at 2.50 Å
Volume 183.6 Å³ per formula unit, formation energy -1.424 eV/atom


## Polymorphs of Ca2MgC3O9 (±2 kcal/mol)

a) C2/c, 166.4 Å³ per formula unit, relative energy 6.1 kcal/mol
   Ca: 6 O at 2.31–2.39 Å
   Mg: 6 O at 2.04–2.21 Å
   C: 3 O at 1.28 Å
   O: 1 C at 1.28 Å, 0 to 2 Ca at 2.31–2.39 Å, 0 to 2 Mg at 2.04–2.21 Å
b) P-3, 165.7 Å³ per formula unit, relative energy 0.0 kcal/mol
   Ca: 6 O at 2.33–2.38 Å
   Mg: 6 O at 2.08 Å
   C: 3 O at 1.28 Å
   O: 1 C at 1.28 Å, 0 to 1 Mg at 2.08 Å, 1 to 2 Ca at 2.33–2.38 Å
c) Cc, 165.9 Å³ per formula unit, relative energy 6.6 kcal/mol
   Ca: 6 to 8 O at 2.29–3.13 Å
   Mg: 6 O at 2.07–2.21 Å
   C: 3 O at 1.27–1.29 Å
   O: 1 C at 1.27–1.29 Å, 0 to 3 Ca at 2.29–3.13 Å, 0 to 2 Mg at 2.07–2.21 Å
d) C2/c, 163.8 Å³ per formula unit, relative energy 0.5 kcal/mol
   Ca: 8 O at 2.32–3.02 Å
   Mg: 6 O at 2.05–2.10 Å
   C: 3 O at 1.27 Å
   O: 1 C at 1.27 Å, 1 to 3 Ca at 2.32–3.02 Å, 0 to 1 Mg at 2.05–2.10 Å


## Polymorphs of Ca5MgC6O18 (±5 kcal/mol)

A) P-1, 347.0 Å³ per formula unit, relative energy 3.5 kcal/mol; a = 6.222 Å, b = 7.895 Å, c = 8.523 Å, α = 110.8 °, β = 103.2 °, γ = 107.2 °
   Ca: 6 to 7 O at 2.31–3.12 Å
   Mg: 6 O at 2.08–2.14 Å
   C: 3 O at 1.28 Å
   O: 1 C at 1.28 Å, 0 to 1 Mg at 2.08–2.14 Å, 1 to 3 Ca at 2.31–3.12 Å
B) P-3, 347.7 Å³ per formula unit, relative energy 0.0 kcal/mol; a = 4.914 Å, c = 16.625 Å
   Ca: 6 O at 2.34–2.40 Å
   Mg: 6 O at 2.09 Å
   C: 3 O at 1.28 Å
   O: 1 C at 1.28 Å, 1 to 2 Ca at 2.34–2.40 Å, 0 to 1 Mg at 2.09 Å


## Polymorphs of NaCa3C2O7F3 (±10 kJ/mol)

1) P3_221, 192.4 Å³ per formula unit, relative energy 0.0 kJ/mol
   Na: 2 F at 2.26 Å, 6 O at 2.40–2.64 Å
   Ca: 3 F at 2.23–2.40 Å, 6 O at 2.46–2.82 Å
   C: 3 O at 1.28 Å
   O: 0 to 1 C at 1.28 Å, 2 to 3 Ca at 2.46–2.82 Å, 0 to 1 Na at 2.40–2.64 Å
   F: 3 Ca at 2.23–2.40 Å, 0 to 1 Na at 2.26 Å
2) P3_121, 192.5 Å³ per formula unit, relative energy 0.0 kJ/mol
   Na: 2 F at 2.26 Å, 6 O at 2.40–2.64 Å
   Ca: 3 F at 2.23–2.39 Å, 6 O at 2.46–2.82 Å
   C: 3 O at 1.28 Å
   O: 2 to 3 Ca at 2.46–2.82 Å, 0 to 1 C at 1.28 Å, 0 to 1 Na at 2.40–2.64 Å
   F: 3 Ca at 2.23–2.39 Å, 0 to 1 Na at 2.26 Å